# N2O5 with oxides of the 3d metals (computed, ±7 kcal/mol)

| element | reaction | energy per formula unit of product (kcal/mol) |
| --- | --- | --- |
| Mn | MnO + N2O5 ⟶ MnN2O6 | -36 |
| Co | CoO + N2O5 ⟶ CoN2O6 | -31 |
| Ni | NiO + N2O5 ⟶ NiN2O6 | -27 |
| Cu | CuO + N2O5 ⟶ CuN2O6 | -20 |
| Zn | ZnO + N2O5 ⟶ ZnN2O6 | -22 |

---

# NiF2 with fluorides of the alkaline earth metals (±1 kcal/mol)

| element | reaction | energy per formula unit of product (kcal/mol) |
| --- | --- | --- |
| Mg | MgF2 + NiF2 -> MgNiF4 | 0 |
| Sr | SrF2 + NiF2 -> SrNiF4 | 3 |
| Ba | BaF2 + NiF2 -> BaNiF4 | -2 |

---

# NiO with oxides of the 3d metals (±1.5 kcal/mol)

element,reaction,energy per formula unit of product (kcal/mol),change in volume (%)
Mn,MnO + NiO ⟶ NiMnO2,3,-0.1
Co,CoO + NiO ⟶ CoNiO2,1,-11.1
Cu,CuO + NiO ⟶ CuNiO2,0,-3.0
Zn,ZnO + NiO ⟶ ZnNiO2,4,-10.5

---

# P2O5 with oxides of the alkaline earth metals (±4 kcal/mol)

element  reaction                reaction energy per formula unit formed (kcal/mol)  change in volume (%)
Be       2 BeO + P2O5 → Be2P2O7  -38                                                 9.1
Mg       2 MgO + P2O5 → Mg2P2O7  -89                                                 1.6
Ca       2 CaO + P2O5 → Ca2P2O7  -128                                                -1.0
Sr       2 SrO + P2O5 → Sr2P2O7  -153                                                5.9
Ba       2 BaO + P2O5 → Ba2P2O7  -171                                                9.0